Relaxed crystal structure (computed, from a machine-learned potential, ±0.03 eV per atom)

Cu5Si4O14
Space group P-1 (No. 2), 23 atoms in the conventional cell
Cell: a = 5.566 Å, b = 7.321 Å, c = 7.656 Å, α = 65.53 °, β = 87.64 °, γ = 71.88 °
Cu ×2; neighbours 4 O at 1.82–1.99 Å
Cu ×2; neighbours 4 O at 1.81–1.86 Å
Cu ×1; neighbours 4 O at 1.92 Å
Si ×2; neighbours 4 O at 1.60–1.66 Å
Si ×2; neighbours 4 O at 1.57–1.66 Å
O ×2; neighbours 1 Si at 1.66 Å, 2 Cu at 1.86–1.93 Å
O ×2; neighbours 2 Si at 1.60–1.63 Å
O ×2; neighbours 1 Si at 1.65 Å, 2 Cu at 1.84–1.99 Å
O ×2; neighbours 1 Si at 1.66 Å, 2 Cu at 1.82–1.92 Å
O ×2; neighbours 1 Si at 1.57 Å, 1 Cu at 1.82 Å
O ×2; neighbours 1 Si at 1.60 Å, 2 Cu at 1.91–1.99 Å
O ×2; neighbours 1 Si at 1.64 Å, 1 Cu at 1.81 Å
Volume 268.5 Å³ per formula unit, formation energy -43.14 eV per formula unit